SrNi2P2O8 polymorphs (calculated, from a machine-learned potential, ±2 kcal/mol)

A) P-1, 165.4 Å³ per formula unit, relative energy 163.3 kcal/mol
   Sr: 7 O at 2.51–2.75 Å
   Ni: 5 to 6 O at 1.96–2.20 Å
   P: 3 to 4 O at 1.50–1.67 Å
   O: 0 to 1 P at 1.50–1.67 Å, 0 to 2 Sr at 2.51–2.75 Å, 0 to 3 Ni at 1.96–2.20 Å, 0 to 1 O at 1.47 Å
B) P-1, 147.3 Å³ per formula unit, relative energy 0.0 kcal/mol
   Sr: 9 O at 2.49–3.31 Å
   Ni: 5 to 6 O at 1.95–2.23 Å
   P: 4 O at 1.51–1.57 Å
   O: 1 P at 1.51–1.57 Å, 0 to 2 Ni at 1.95–2.23 Å, 0 to 3 Sr at 2.49–3.31 Å

* * *

Crystal structures (±0.05 eV/atom)

SrNi2N2
Space group P-3m1 (No. 164), 5 atoms in the conventional cell
Cell: a = 3.426 Å, c = 6.021 Å
Sr ×1 at 0.0000 0.0000 0.0000; neighbours 6 N at 2.65 Å
Ni ×2 at 0.6667 0.3333 0.6174; neighbours 4 N at 1.96–2.05 Å
N ×2 at 0.6667 0.3333 0.2920; neighbours 4 Ni at 1.96–2.05 Å, 3 Sr at 2.65 Å
Volume 61.2 Å³ per formula unit, formation energy −0.064 eV/atom

Sr3Ni2N4
Space group C2/c (No. 15), 36 atoms in the conventional cell
Cell: a = 10.969 Å, b = 8.658 Å, c = 5.612 Å, β = 94.42 °
Sr ×8 at 0.6261 0.3666 0.5601; neighbours 7 N at 2.54–3.30 Å
Sr ×4 at 0.5000 0.0971 0.2500; neighbours 6 N at 2.53–2.69 Å
Ni ×8 at 0.2923 0.8717 0.0751; neighbours 4 N at 1.93–1.99 Å
N ×8 at 0.6221 0.3166 0.0274; neighbours 2 Ni at 1.93–1.99 Å, 5 Sr at 2.66–3.02 Å
N ×8 at 0.3294 0.9364 0.4010; neighbours 2 Ni at 1.93–1.99 Å, 5 Sr at 2.53–3.30 Å
Volume 132.9 Å³ per formula unit, formation energy −0.239 eV/atom

* * *

SrNiO3 polymorphs (±0.8 kcal/mol)

1) Cm, 54.9 Å³ per formula unit, energy above the lowest 1.6 kcal/mol; a = 5.457 Å, b = 5.323 Å, c = 3.780 Å, β = 91.7 °
   Sr (0.005, 0.500, 0.996): 12 O at 2.61–2.84 Å
   Ni (0.024, 0.000, 0.479): 6 O at 1.82–2.02 Å
   O (0.242, 0.257, 0.513): 2 Ni at 1.82–2.02 Å, 4 Sr at 2.61–2.81 Å
   O (0.485, 0.500, 1.000): 2 Ni at 1.82–1.98 Å, 4 Sr at 2.62–2.84 Å
2) Pnma, 54.5 Å³ per formula unit, energy above the lowest 1.3 kcal/mol; a = 5.324 Å, b = 7.577 Å, c = 5.408 Å
   Sr (0.516, 0.250, 0.499): 12 O at 2.46–2.98 Å
   Ni (0.000, 0.000, 0.500): 6 O at 1.91 Å
   O (0.994, 0.750, 0.453): 2 Ni at 1.91 Å, 4 Sr at 2.46–2.95 Å
   O (0.273, 0.475, 0.272): 2 Ni at 1.91 Å, 4 Sr at 2.47–2.98 Å
3) I4cm, 55.6 Å³ per formula unit, energy above the lowest 0.0 kcal/mol; a = 5.198 Å, c = 8.224 Å
   Sr (0.000, 0.500, 0.747): 12 O at 2.50–3.03 Å
   Ni (0.500, 0.500, 0.482): 6 O at 1.81–2.30 Å
   O (0.794, 0.706, 0.505): 2 Ni at 1.88 Å, 4 Sr at 2.50–3.03 Å
   O (0.000, 0.000, 0.261): 2 Ni at 1.81–2.30 Å, 4 Sr at 2.60 Å
4) P4mm, 55.3 Å³ per formula unit, energy above the lowest 1.4 kcal/mol; a = 3.715 Å, c = 4.009 Å
   Sr (0.000, 0.000, 0.511): 12 O at 2.63–2.84 Å
   Ni (0.500, 0.500, 0.037): 6 O at 1.79–2.22 Å
   O (0.500, 0.000, 0.975): 2 Ni at 1.87 Å, 4 Sr at 2.63–2.84 Å
   O (0.500, 0.500, 0.484): 2 Ni at 1.79–2.22 Å, 4 Sr at 2.63 Å

* * *

SrNiMO4 (Cmcm), M = La, Nd, Sm and Eu (±3 kJ/mol per atom)

compound,a (Å),b (Å),c (Å),M–O distance (Å),formation energy (kJ/mol)
SrNiLaO4,5.391,12.259,5.404,2.41,-1809
SrNiNdO4,5.332,12.126,5.356,2.33,-1800
SrNiSmO4,5.311,12.053,5.343,2.30,-1790
SrNiEuO4,5.313,12.001,5.341,2.29,-1695

* * *

SrMg6NiO8 polymorphs (±7 meV/atom)

a) P4/mmm, 166.2 Å³ per formula unit, relative energy 0 meV/atom; a = 4.401 Å, c = 8.579 Å
   Sr: 6 O at 2.20–2.34 Å
   Mg: 6 O at 1.95–2.22 Å
   Ni: 6 O at 2.15–2.20 Å
   O: 2 to 6 Mg at 1.95–2.22 Å, 0 to 2 Ni at 2.15–2.20 Å, 0 to 2 Sr at 2.20–2.34 Å
b) P4/mmm, 167.0 Å³ per formula unit, relative energy 1 meV/atom; a = 4.413 Å, c = 8.577 Å
   Sr: 6 O at 2.21–2.34 Å
   Mg: 6 O at 2.04–2.24 Å
   Ni: 6 O at 1.95–2.21 Å
   O: 0 to 2 Ni at 1.95–2.21 Å, 4 to 6 Mg at 2.04–2.24 Å, 0 to 2 Sr at 2.21–2.34 Å

* * *

SrNi4O8 polymorphs (±2 kcal/mol)

1) C2/m, 161.8 Å³ per formula unit, relative energy 1.4 kcal/mol; a = 9.975 Å, b = 5.533 Å, c = 6.656 Å, β = 118.2 °
   Sr (0.000, 0.500, 0.500): 6 O at 2.49–2.53 Å
   Ni (0.250, 0.750, 0.000): 6 O at 1.86 Å
   Ni (0.000, 0.500, 0.000): 6 O at 1.88–2.06 Å
   Ni (0.500, 0.500, 0.000): 6 O at 1.88–2.07 Å
   O (0.266, 0.000, 0.824): 3 Ni at 1.87–2.06 Å
   O (0.037, 0.251, 0.841): 3 Ni at 1.87 Å, 1 Sr at 2.53 Å
   O (0.236, 0.000, 0.177): 3 Ni at 1.86–2.07 Å, 1 Sr at 2.49 Å

2) R-3m, 164.6 Å³ per formula unit, relative energy 0.0 kcal/mol; a = 5.667 Å, c = 17.759 Å
   Sr (0.667, 0.333, 0.833): 6 O at 2.50 Å
   Ni (0.000, 0.000, 0.000): 6 O at 1.99 Å
   Ni (0.833, 0.167, 0.667): 6 O at 1.87–1.90 Å
   O (0.333, 0.667, 0.946): 3 Ni at 1.90 Å
   O (0.824, 0.176, 0.944): 3 Ni at 1.87–1.99 Å, 1 Sr at 2.50 Å